# Crystal structures (computed, machine-learned potential, ±0.05 eV per atom)

### LiPt2In
Space group Fm-3m (No. 225), 16 atoms in the conventional cell
Cell: a = 6.209 Å
Li ×4 at 0.5000 0.5000 0.5000
In ×4 at 0.5000 0.0000 0.5000
Pt ×8 at 0.2500 0.7500 0.2500
Volume 59.8 Å³ per formula unit, formation energy -2.23 eV per formula unit

---

### LiPtIn
Space group P-6m2 (No. 187), 3 atoms in the conventional cell
Cell: a = 4.344 Å, c = 2.839 Å
Li ×1 at 0.3333 0.6667 0.0000
In ×1 at 0.6667 0.3333 0.5000
Pt ×1 at 0.0000 0.0000 0.0000
Volume 46.4 Å³ per formula unit, formation energy -1.58 eV per formula unit

---

### Li2RhIn
Space group F-43m (No. 216), 16 atoms in the conventional cell
Cell: a = 6.221 Å
Li ×4 at 0.0000 0.0000 0.5000
Li ×4 at 0.7500 0.2500 0.7500
In ×4 at 0.2500 0.7500 0.2500
Rh ×4 at 0.0000 0.5000 0.5000
Volume 60.2 Å³ per formula unit, formation energy -1.39 eV per formula unit

---

### LiInS2
Space group Pna2_1 (No. 33), 16 atoms in the conventional cell
Cell: a = 6.864 Å, b = 8.013 Å, c = 6.458 Å
Li ×4 at 0.5853 0.1237 0.5666
In ×4 at 0.9190 0.1256 0.0645
S ×4 at 0.0826 0.3777 0.1925
S ×4 at 0.9186 0.1290 0.6836
Volume 88.8 Å³ per formula unit, formation energy -4.54 eV per formula unit

---

### Li2In2SiS6
Space group Cc (No. 9), 44 atoms in the conventional cell
Cell: a = 12.034 Å, b = 6.972 Å, c = 12.006 Å, β = 110.19 °
Li ×4 at 0.2921 0.7015 0.8382
Li ×4 at 0.5000 0.8982 0.4972
In ×4 at 0.4781 0.5988 0.1879
In ×4 at 0.1576 0.9286 0.4933
Si ×4 at 0.2259 0.7667 0.2490
S ×4 at 0.9841 0.2471 0.0049
S ×4 at 0.6056 0.2693 0.8793
S ×4 at 0.0399 0.7556 0.1939
S ×4 at 0.7954 0.5163 0.1993
S ×4 at 0.2728 0.5216 0.1711
S ×4 at 0.3007 0.7371 0.4350
Volume 236.4 Å³ per formula unit, formation energy -11.59 eV per formula unit

---

### LiSc2In
Space group P4/mmm (No. 123), 4 atoms in the conventional cell
Cell: a = 4.759 Å, c = 3.773 Å
Li ×1 at 0.0000 0.0000 0.0000
Sc ×2 at 0.5000 0.0000 0.5000
In ×1 at 0.5000 0.5000 0.0000
Volume 85.5 Å³ per formula unit, formation energy -1.05 eV per formula unit

### LiInSe2
Space group R-3m (No. 166), 12 atoms in the conventional cell
Cell: a = 3.880 Å, c = 19.218 Å
Li ×3; neighbours 6 Se at 2.77 Å
In ×3; neighbours 6 Se at 2.73 Å
Se ×6; neighbours 3 In at 2.73 Å, 3 Li at 2.77 Å
Volume 83.5 Å³ per formula unit, formation energy −3.90 eV per formula unit

---

### LiInSe2
Space group I4_1/amd (No. 141), 16 atoms in the conventional cell
Cell: a = 5.559 Å, c = 11.010 Å
Li ×4; neighbours 6 Se at 2.78–2.88 Å
In ×4; neighbours 6 Se at 2.63–2.78 Å
Se ×8; neighbours 3 In at 2.63–2.78 Å, 3 Li at 2.78–2.88 Å
Volume 85.1 Å³ per formula unit, formation energy −3.73 eV per formula unit

---

### Li2In2SiSe6
Space group Cc (No. 9), 44 atoms in the conventional cell
Cell: a = 12.595 Å, b = 7.322 Å, c = 12.534 Å, β = 109.94 °
Li ×4; neighbours 4 Se at 2.61–2.71 Å
Li ×4; neighbours 4 Se at 2.60–2.63 Å
In ×4; neighbours 4 Se at 2.58–2.62 Å
In ×4; neighbours 4 Se at 2.59–2.61 Å
Si ×4; neighbours 4 Se at 2.24–2.26 Å
Se ×4; neighbours 2 In at 2.58 Å, 2 Li at 2.62–2.63 Å
Se ×4; neighbours 2 In at 2.58 Å, 2 Li at 2.62 Å
Se ×4; neighbours 1 Si at 2.25 Å, 1 Li at 2.60 Å, 1 In at 2.62 Å
Se ×4; neighbours 1 Si at 2.24 Å, 1 In at 2.61 Å, 1 Li at 2.71 Å
Se ×4; neighbours 1 Si at 2.26 Å, 1 In at 2.60 Å, 1 Li at 2.61 Å
Se ×4; neighbours 1 Si at 2.25 Å, 1 In at 2.59 Å, 1 Li at 2.63 Å
Volume 271.6 Å³ per formula unit, formation energy −9.96 eV per formula unit

---

### Li2SmIn
Space group Fm-3m (No. 225), 16 atoms in the conventional cell
Cell: a = 6.867 Å
Li ×8; neighbours 4 Sm at 2.97 Å, 4 In at 2.97 Å
Sm ×4; neighbours 8 Li at 2.97 Å, 6 In at 3.43 Å, 12 Sm at 4.86 Å
In ×4; neighbours 8 Li at 2.97 Å, 6 Sm at 3.43 Å
Volume 81.0 Å³ per formula unit, formation energy −1.42 eV per formula unit

---

### LiInSn
Space group F-43m (No. 216), 12 atoms in the conventional cell
Cell: a = 6.636 Å
Li ×4; neighbours 4 Sn at 2.87 Å, 6 In at 3.32 Å
In ×4; neighbours 4 Sn at 2.87 Å, 6 Li at 3.32 Å
Sn ×4; neighbours 4 Li at 2.87 Å, 4 In at 2.87 Å
Volume 73.1 Å³ per formula unit, formation energy −0.80 eV per formula unit

---

### LiInSn
Space group F-43m (No. 216), 12 atoms in the conventional cell
Cell: a = 6.627 Å
Li ×4; neighbours 4 In at 2.87 Å, 6 Sn at 3.31 Å
In ×4; neighbours 4 Li at 2.87 Å, 4 Sn at 2.87 Å
Sn ×4; neighbours 4 In at 2.87 Å, 6 Li at 3.31 Å
Volume 72.8 Å³ per formula unit, formation energy −0.69 eV per formula unit